## Crystal structures (computed, ±0.05 eV/atom)

### KErH4P4O18
Space group P-1 (No. 2), 56 atoms in the conventional cell
Cell: a = 7.294 Å, b = 7.577 Å, c = 14.605 Å, α = 99.66 °, β = 95.25 °, γ = 93.40 °
K ×2 at 0.5868 0.3981 0.2648; neighbours 7 O at 2.60–3.54 Å
Er ×2 at 0.1692 0.9498 0.2509; neighbours 8 O at 2.21–2.61 Å
P ×2 at 0.9338 0.2039 0.4191; neighbours 4 O at 1.47–1.61 Å
P ×2 at 0.8186 0.0463 0.0940; neighbours 4 O at 1.45–1.63 Å
P ×2 at 0.1847 0.2071 0.0794; neighbours 4 O at 1.48–1.57 Å
P ×2 at 0.8700 0.8112 0.4007; neighbours 4 O at 1.48–1.60 Å
H ×2 at 0.2331 0.5000 0.1065; neighbours 1 O at 1.03 Å
H ×2 at 0.5618 0.8675 0.3296; neighbours 1 O at 1.03 Å
H ×2 at 0.7739 0.5516 0.0747; neighbours 1 O at 0.98 Å
H ×2 at 0.5722 0.2468 0.4294; neighbours 1 O at 0.99 Å
O ×2 at 0.9690 0.1791 0.0574; neighbours 2 P at 1.57–1.63 Å
O ×2 at 0.8454 0.0176 0.4401; neighbours 2 P at 1.60 Å
O ×2 at 0.9152 0.7347 0.4934; neighbours 2 P at 1.58–1.60 Å
O ×2 at 0.2666 0.0691 0.0053; neighbours 2 P at 1.56–1.61 Å
O ×2 at 0.3043 0.7890 0.1274; neighbours 1 O at 1.34 Å, 1 Er at 2.33 Å
O ×2 at 0.4067 0.0360 0.3987; neighbours 2 O at 1.40–1.47 Å, 1 Er at 2.61 Å
O ×2 at 0.7861 0.3282 0.4207; neighbours 1 P at 1.47 Å, 1 K at 2.73 Å
O ×2 at 0.6754 0.1497 0.1346; neighbours 1 P at 1.45 Å, 1 K at 2.60 Å
O ×2 at 0.0311 0.7964 0.3446; neighbours 1 P at 1.49 Å, 1 Er at 2.21 Å
O ×2 at 0.2481 0.1848 0.1755; neighbours 1 P at 1.48 Å, 1 Er at 2.32 Å, 1 K at 2.94 Å
O ×2 at 0.2398 0.3910 0.0552; neighbours 1 H at 1.03 Å, 1 P at 1.53 Å
O ×2 at 0.6869 0.7311 0.3552; neighbours 1 P at 1.48 Å, 1 K at 2.67 Å
O ×2 at 0.0342 0.1685 0.3344; neighbours 1 P at 1.49 Å, 1 Er at 2.22 Å
O ×2 at 0.9258 0.9237 0.1447; neighbours 1 P at 1.49 Å, 1 Er at 2.22 Å
O ×2 at 0.7946 0.5291 0.1386; neighbours 1 H at 0.98 Å, 1 K at 2.76 Å
O ×2 at 0.4375 0.2234 0.4098; neighbours 1 H at 0.99 Å, 1 O at 1.40 Å, 1 K at 2.94 Å
O ×2 at 0.2343 0.6703 0.1757; neighbours 1 O at 1.34 Å, 1 Er at 2.31 Å
O ×2 at 0.4763 0.9610 0.3100; neighbours 1 H at 1.03 Å, 1 O at 1.47 Å, 1 Er at 2.32 Å, 1 K at 3.54 Å
Volume 395.1 Å³ per formula unit, formation energy -1.834 eV/atom

---

### K3ErH2Si3O10
Space group Pnma (No. 62), 76 atoms in the conventional cell
Cell: a = 13.110 Å, b = 13.427 Å, c = 5.839 Å
K ×4 at 0.6266 0.7500 0.9190; neighbours 11 O at 2.63–3.28 Å
K ×8 at 0.6377 0.5159 0.5880; neighbours 8 O at 2.69–3.28 Å
Er ×4 at 0.5419 0.2500 0.5872; neighbours 6 O at 2.19–2.29 Å
Si ×8 at 0.5995 0.1032 0.0880; neighbours 4 O at 1.60–1.67 Å
Si ×4 at 0.7463 0.7500 0.4169; neighbours 4 O at 1.59–1.66 Å
H ×8 at 0.5733 0.5617 0.1132; neighbours 1 O at 0.99 Å
O ×8 at 0.5320 0.1303 0.8661; neighbours 1 Si at 1.61 Å, 1 Er at 2.29 Å, 2 K at 2.90 Å
O ×8 at 0.5437 0.1291 0.3241; neighbours 1 Si at 1.60 Å, 1 Er at 2.23 Å, 3 K at 2.77–3.10 Å
O ×4 at 0.6252 0.7500 0.4289; neighbours 1 Si at 1.59 Å, 1 Er at 2.19 Å, 4 K at 2.86–3.28 Å
O ×8 at 0.6322 0.5169 0.0860; neighbours 1 H at 0.99 Å, 1 Si at 1.67 Å, 4 K at 2.91–3.28 Å
O ×4 at 0.7061 0.2500 0.6663; neighbours 1 Si at 1.59 Å, 1 Er at 2.20 Å, 1 K at 2.63 Å
O ×8 at 0.7135 0.1532 0.0679; neighbours 2 Si at 1.64 Å, 2 K at 2.69–3.21 Å
Volume 256.9 Å³ per formula unit, formation energy -2.806 eV/atom

---

### Er2Mo3H2Se2O17
Space group P2_1/m (No. 11), 52 atoms in the conventional cell
Cell: a = 6.713 Å, b = 7.157 Å, c = 14.028 Å, β = 99.71 °
Er ×2 at 0.6181 0.2500 0.5395; neighbours 8 O at 2.30–2.41 Å
Er ×2 at 0.2493 0.2500 0.1244; neighbours 8 O at 2.14–2.43 Å
Mo ×4 at 0.7879 0.0042 0.1371; neighbours 6 O at 1.72–2.25 Å
Mo ×2 at 0.8665 0.7500 0.3323; neighbours 6 O at 1.74–2.32 Å
H ×4 at 0.7506 0.3568 0.3552; neighbours 1 O at 0.98 Å
Se ×2 at 0.2059 0.2500 0.3849; neighbours 3 O at 1.67–1.72 Å
Se ×2 at 0.2543 0.7500 0.1910; neighbours 3 O at 1.68–1.71 Å
O ×4 at 0.3480 0.0739 0.4461; neighbours 1 Se at 1.72 Å, 2 Er at 2.33–2.41 Å
O ×2 at 0.2863 0.2500 0.2786; neighbours 1 Se at 1.67 Å, 1 Er at 2.14 Å
O ×2 at 0.1969 0.7500 0.3028; neighbours 1 Se at 1.68 Å, 1 Mo at 2.32 Å, 1 Er at 2.35 Å
O ×4 at 0.1169 0.9385 0.1426; neighbours 1 Se at 1.71 Å, 1 Mo at 2.25 Å, 1 Er at 2.43 Å
O ×2 at 0.9075 0.2500 0.1292; neighbours 2 Mo at 1.94 Å, 1 Er at 2.31 Å
O ×4 at 0.7633 0.9324 0.0179; neighbours 1 Mo at 1.73 Å, 1 Er at 2.37 Å
O ×4 at 0.5455 0.0742 0.1446; neighbours 1 Mo at 1.72 Å, 1 Er at 2.33 Å
O ×4 at 0.8787 0.9964 0.2860; neighbours 2 Mo at 1.89–2.08 Å
O ×2 at 0.7661 0.7500 0.1772; neighbours 3 Mo at 1.92–2.17 Å
O ×2 at 0.6233 0.7500 0.3604; neighbours 1 Mo at 1.74 Å, 1 Er at 2.32 Å
O ×2 at 0.0208 0.7500 0.4451; neighbours 1 Mo at 1.74 Å, 1 Er at 2.40 Å
O ×2 at 0.6991 0.2500 0.3869; neighbours 2 H at 0.98 Å, 1 Er at 2.30 Å
Volume 332.2 Å³ per formula unit, formation energy -2.089 eV/atom

---

### Er6H40N8O49
Space group P1 (No. 1), 103 atoms in the conventional cell
Cell: a = 9.914 Å, b = 9.977 Å, c = 11.372 Å, α = 110.14 °, β = 95.65 °, γ = 112.00 °
Er: neighbours 9 O at 2.28–2.54 Å
H: neighbours 1 O at 0.96–1.00 Å
N: neighbours 3 O at 1.22–1.28 Å
O: neighbours 0 to 6 Er at 2.28–2.54 Å, 0 to 2 H at 0.96–1.00 Å, 0 to 1 N at 1.22–1.28 Å
Volume 945.2 Å³ per formula unit, formation energy -1.349 eV/atom

---

### Na5ErWH6O10
Space group C2/c (No. 15), 184 atoms in the conventional cell
Cell: a = 14.616 Å, b = 16.082 Å, c = 11.222 Å, β = 126.70 °
Na ×8 at 0.2513 0.0600 0.4952; neighbours 6 O at 2.36–2.47 Å
Na ×8 at 0.2492 0.8463 0.4901; neighbours 6 O at 2.34–2.46 Å
Na ×8 at 0.3735 0.9551 0.3792; neighbours 6 O at 2.35–2.48 Å
Na ×8 at 0.8701 0.0577 0.3736; neighbours 6 O at 2.33–2.59 Å
Na ×4 at 0.5000 0.7533 0.7500; neighbours 6 O at 2.36–2.46 Å
Na ×4 at 0.5000 0.6826 0.2500; neighbours 6 O at 2.47–2.61 Å
Er ×4 at 0.5000 0.9578 0.7500; neighbours 6 O at 2.21–2.27 Å
Er ×4 at 0.5000 0.5449 0.7500; neighbours 6 O at 2.19–2.26 Å
H ×8 at 0.3269 0.9000 0.7356; neighbours 1 O at 0.96 Å
H ×8 at 0.4460 0.1116 0.5786; neighbours 1 O at 0.96 Å
H ×8 at 0.4766 0.8321 0.5392; neighbours 1 O at 0.96 Å
H ×8 at 0.8155 0.0831 0.7511; neighbours 1 O at 0.97 Å
H ×8 at 0.4677 0.6787 0.5378; neighbours 1 O at 0.96 Å
H ×8 at 0.4091 0.4073 0.5041; neighbours 1 O at 0.96 Å
W ×8 at 0.7108 0.2510 0.1624; neighbours 4 O at 1.78 Å
O ×8 at 0.3206 0.9513 0.6868; neighbours 1 H at 0.96 Å, 1 Er at 2.27 Å, 4 Na at 2.35–2.47 Å
O ×8 at 0.4409 0.0518 0.5741; neighbours 1 H at 0.96 Å, 1 Er at 2.21 Å, 3 Na at 2.36–2.44 Å
O ×8 at 0.4389 0.8605 0.5743; neighbours 1 H at 0.96 Å, 1 Er at 2.24 Å, 3 Na at 2.34 Å
O ×8 at 0.8231 0.0442 0.6920; neighbours 1 H at 0.97 Å, 1 Er at 2.26 Å, 4 Na at 2.37–2.48 Å
O ×8 at 0.4397 0.6433 0.5786; neighbours 1 H at 0.96 Å, 1 Er at 2.23 Å, 3 Na at 2.33–2.39 Å
O ×8 at 0.9447 0.9480 0.5819; neighbours 1 H at 0.96 Å, 1 Er at 2.19 Å, 4 Na at 2.44–2.61 Å
O ×8 at 0.8064 0.1721 0.1857; neighbours 1 W at 1.79 Å, 3 Na at 2.46–2.52 Å
O ×8 at 0.6887 0.2397 0.3017; neighbours 1 W at 1.78 Å, 3 Na at 2.38–2.46 Å
O ×8 at 0.2630 0.8533 0.1759; neighbours 1 W at 1.78 Å, 2 Na at 2.38–2.47 Å
O ×8 at 0.5759 0.2410 0.9860; neighbours 1 W at 1.78 Å, 1 Na at 2.50 Å
Volume 264.3 Å³ per formula unit, formation energy -1.970 eV/atom

---

### ErH3O3
Space group P6_3/m (No. 176), 14 atoms in the conventional cell
Cell: a = 6.236 Å, c = 3.495 Å
Er ×2 at 0.3333 0.6667 0.2500; neighbours 9 O at 2.38–2.43 Å
H ×6 at 0.8617 0.1385 0.2500; neighbours 1 O at 0.96 Å
O ×6 at 0.6030 0.6881 0.7500; neighbours 1 H at 0.96 Å, 3 Er at 2.38–2.43 Å
Volume 58.8 Å³ per formula unit, formation energy -2.171 eV/atom

---

### ErHO2
Space group P2_1/m (No. 11), 8 atoms in the conventional cell
Cell: a = 4.267 Å, b = 3.590 Å, c = 5.903 Å, β = 108.96 °
Er ×2 at 0.8321 0.2500 0.6892; neighbours 7 O at 2.25–2.41 Å
H ×2 at 0.4807 0.2500 0.0787; neighbours 1 O at 0.96 Å
O ×2 at 0.2670 0.2500 0.5527; neighbours 4 Er at 2.25–2.28 Å
O ×2 at 0.2493 0.2500 0.0626; neighbours 1 H at 0.96 Å, 3 Er at 2.34–2.41 Å
Volume 42.8 Å³ per formula unit, formation energy -2.931 eV/atom

---

### ErH7P2O10
Space group Pna2_1 (No. 33), 80 atoms in the conventional cell
Cell: a = 9.083 Å, b = 7.732 Å, c = 11.938 Å
Er ×4 at 0.9960 0.4966 0.7588; neighbours 8 O at 2.22–2.37 Å
P ×4 at 0.3668 0.6163 0.5958; neighbours 3 O at 1.61–1.66 Å
P ×4 at 0.6353 0.6407 0.4097; neighbours 3 O at 1.56–1.70 Å
H ×4 at 0.3402 0.0684 0.5432; neighbours 1 O at 0.99 Å
H ×4 at 0.6630 0.0823 0.4661; neighbours 1 O at 0.99 Å
H ×4 at 0.5201 0.4037 0.4602; neighbours 1 O at 0.97 Å
H ×4 at 0.4385 0.6490 0.7742; neighbours 1 O at 1.00 Å
H ×4 at 0.5686 0.6310 0.1774; neighbours 1 O at 1.00 Å
H ×4 at 0.2451 0.1528 0.6370; neighbours 1 O at 0.97 Å
H ×4 at 0.7416 0.2039 0.3807; neighbours 1 O at 0.98 Å
O ×4 at 0.4104 0.2639 0.8003; neighbours 1 P at 1.56 Å, 1 Er at 2.22 Å
O ×4 at 0.5669 0.2803 0.2040; neighbours 1 H at 1.00 Å, 1 P at 1.63 Å, 1 Er at 2.36 Å
O ×4 at 0.4446 0.5486 0.8897; neighbours 1 H at 0.97 Å, 1 P at 1.65 Å
O ×4 at 0.5535 0.5688 0.1053; neighbours 1 H at 1.00 Å, 1 P at 1.61 Å
O ×4 at 0.6317 0.0758 0.6072; neighbours 1 O at 1.49 Å, 1 Er at 2.26 Å
O ×4 at 0.3627 0.0874 0.4055; neighbours 1 O at 1.49 Å, 1 Er at 2.28 Å
O ×4 at 0.7097 0.9278 0.6611; neighbours 1 O at 1.49 Å, 1 P at 1.66 Å, 1 Er at 2.34 Å
O ×4 at 0.3066 0.9174 0.3651; neighbours 1 O at 1.49 Å, 1 P at 1.70 Å, 1 Er at 2.28 Å
O ×4 at 0.3124 0.0582 0.6234; neighbours 2 H at 0.97–0.99 Å, 1 Er at 2.36 Å
O ×4 at 0.6863 0.0960 0.3857; neighbours 2 H at 0.98 Å, 1 Er at 2.37 Å
Volume 209.6 Å³ per formula unit, formation energy -1.434 eV/atom

---

## Crystal structures (±0.05 eV per atom)

### ErHS2O8
Space group P2_1/c (No. 14), 48 atoms in the conventional cell
Cell: a = 5.448 Å, b = 10.714 Å, c = 10.504 Å, β = 105.28 °
Er ×4; neighbours 7 O at 2.25–2.33 Å
H ×4; neighbours 1 O at 0.99 Å
S ×4; neighbours 4 O at 1.44–1.54 Å
S ×4; neighbours 4 O at 1.45–1.50 Å
O ×4; neighbours 1 S at 1.46 Å, 1 Er at 2.25 Å
O ×4; neighbours 1 S at 1.45 Å, 1 Er at 2.28 Å
O ×4; neighbours 1 S at 1.44 Å, 1 Er at 2.30 Å
O ×4; neighbours 1 S at 1.46 Å, 1 Er at 2.26 Å
O ×4; neighbours 1 S at 1.46 Å, 1 Er at 2.26 Å
O ×4; neighbours 1 H at 0.99 Å, 1 S at 1.54 Å
O ×4; neighbours 1 S at 1.45 Å, 1 Er at 2.33 Å
O ×4; neighbours 1 S at 1.50 Å, 1 Er at 2.25 Å
Volume 147.9 Å³ per formula unit, formation energy -25.30 eV per formula unit

### Er2H16S3O20
Space group C2/c (No. 15), 164 atoms in the conventional cell
Cell: a = 13.327 Å, b = 6.645 Å, c = 18.031 Å, β = 102.04 °
Er ×8; neighbours 8 O at 2.27–2.45 Å
H ×8; neighbours 1 O at 0.97 Å
H ×8; neighbours 1 O at 0.98 Å
H ×8; neighbours 1 O at 0.98 Å
H ×8; neighbours 1 O at 0.97 Å
H ×8; neighbours 1 O at 0.97 Å
H ×8; neighbours 1 O at 0.97 Å
H ×8; neighbours 1 O at 0.97 Å
H ×8; neighbours 1 O at 0.97 Å
S ×8; neighbours 4 O at 1.46–1.50 Å
S ×4; neighbours 4 O at 1.47 Å
O ×8; neighbours 2 H at 0.97 Å, 1 Er at 2.32 Å
O ×8; neighbours 2 H at 0.97 Å, 1 Er at 2.45 Å
O ×8; neighbours 1 S at 1.48 Å
O ×8; neighbours 1 S at 1.47 Å, 1 Er at 2.29 Å
O ×8; neighbours 1 S at 1.47 Å, 1 Er at 2.33 Å
O ×8; neighbours 1 S at 1.46 Å, 1 Er at 2.27 Å
O ×8; neighbours 1 S at 1.46 Å
O ×8; neighbours 1 S at 1.50 Å, 1 Er at 2.39 Å
O ×8; neighbours 2 H at 0.97 Å, 1 Er at 2.38 Å
O ×8; neighbours 2 H at 0.97 Å, 1 Er at 2.28 Å
Volume 390.4 Å³ per formula unit, formation energy -69.02 eV per formula unit

### Rb5ErHfMo6O24
Space group R-3c (No. 167), 222 atoms in the conventional cell
Cell: a = 10.707 Å, c = 38.514 Å
Rb ×18; neighbours 12 O at 2.91–3.42 Å
Rb ×12; neighbours 9 O at 2.88–3.22 Å
Er ×6; neighbours 6 O at 2.23 Å
Hf ×6; neighbours 6 O at 2.07 Å
Mo ×36; neighbours 4 O at 1.72–1.84 Å
O ×36; neighbours 1 Mo at 1.72 Å, 2 Rb at 2.91–2.95 Å
O ×36; neighbours 1 Mo at 1.74 Å, 3 Rb at 2.88–3.34 Å
O ×36; neighbours 1 Mo at 1.84 Å, 1 Hf at 2.07 Å, 2 Rb at 3.15–3.22 Å
O ×36; neighbours 1 Mo at 1.78 Å, 1 Er at 2.23 Å, 2 Rb at 3.38–3.42 Å
Volume 637.3 Å³ per formula unit, formation energy -89.94 eV per formula unit
Same arrangement of atoms: Rb5NdHfMo6O24

### Er2Hf2O7
Space group Fd-3m (No. 227), 88 atoms in the conventional cell
Cell: a = 10.394 Å
Er ×16; neighbours 8 O at 2.25–2.48 Å
Hf ×16; neighbours 6 O at 2.06 Å
O ×48; neighbours 2 Hf at 2.06 Å, 2 Er at 2.48 Å
O ×8; neighbours 4 Er at 2.25 Å
Volume 140.4 Å³ per formula unit, formation energy -42.76 eV per formula unit
Same arrangement of atoms: Bi2Pt2O7, Ho2Ti2O7, Lu2Ru2O7, Gd2Ti2O7